# Relaxed crystal structure (computed, ±0.05 eV per atom)

### IrGa3
Space group P4_2/mnm (No. 136), 16 atoms in the conventional cell
Cell: a = 6.522 Å, c = 6.513 Å
Ga ×4; neighbours 2 Ir at 2.46 Å, 8 Ga at 2.97–3.03 Å
Ga ×8; neighbours 3 Ir at 2.44–2.57 Å, 5 Ga at 2.57–3.03 Å
Ir ×4; neighbours 8 Ga at 2.44–2.57 Å, 1 Ir at 2.93 Å
Volume 69.3 Å³ per formula unit, formation energy -1.57 eV per formula unit